# Relaxed crystal structure (computed, from a machine-learned potential, ±0.03 eV per atom)

### K2AgTmCl6
Space group Fm-3m (No. 225), 40 atoms in the conventional cell
Cell: a = 10.468 Å
K ×8 at 0.7500 0.2500 0.2500; neighbours 12 Cl at 3.70 Å
Tm ×4 at 0.5000 0.5000 0.0000; neighbours 6 Cl at 2.57 Å
Ag ×4 at 0.0000 0.5000 0.0000; neighbours 6 Cl at 2.67 Å
Cl ×24 at 0.7453 0.5000 0.0000; neighbours 1 Tm at 2.57 Å, 1 Ag at 2.67 Å, 4 K at 3.70 Å
Volume 286.8 Å³ per formula unit, formation energy -20.72 eV per formula unit